# Relaxed crystal structure (calculated, machine-learned potential, ±0.7 kcal/mol per atom)

### Rb3TlF6
Space group I4/mmm (No. 139), 20 atoms in the conventional cell
Cell: a = 6.759 Å, c = 9.644 Å
Rb ×4 at 0.0000 0.5000 0.7500
Rb ×2 at 0.0000 0.0000 0.5000
Tl ×2 at 0.0000 0.0000 0.0000
F ×8 at 0.6891 0.0000 0.0000
F ×4 at 0.5000 0.5000 0.7305
Volume 220.3 Å³ per formula unit, formation energy -579 kcal/mol

* * *

# Relaxed crystal structures (±0.05 eV/atom)

Li2TiTe3O12
Space group P2 (No. 3), 36 atoms in the conventional cell
Cell: a = 6.943 Å, b = 8.359 Å, c = 7.050 Å, β = 93.74 °
Li ×2 at 0.2214 0.1898 0.2407; neighbours 5 O at 1.86–2.43 Å
Li ×1 at 0.5000 0.8229 0.0000; neighbours 6 O at 1.95–2.38 Å
Li ×1 at 0.5000 0.2929 0.5000; neighbours 6 O at 1.99–2.23 Å
Ti ×2 at 0.7602 0.0965 0.2534; neighbours 6 O at 1.93–2.01 Å
Te ×2 at 0.2501 0.6039 0.2500; neighbours 6 O at 1.88–1.98 Å
Te ×1 at 0.0000 0.9179 0.0000; neighbours 6 O at 1.87–1.97 Å
Te ×1 at 0.5000 0.4090 0.0000; neighbours 6 O at 1.87–2.00 Å
Te ×1 at 0.0000 0.4144 0.5000; neighbours 6 O at 1.86–1.95 Å
Te ×1 at 0.5000 0.9179 0.5000; neighbours 6 O at 1.87–1.94 Å
O ×2 at 0.8009 0.7532 0.9495; neighbours 2 Te at 1.90–1.97 Å, 1 Li at 2.22 Å
O ×2 at 0.7963 0.0728 0.9845; neighbours 1 Li at 1.86 Å, 1 Te at 1.92 Å, 1 Ti at 1.94 Å
O ×2 at 0.7669 0.4291 0.9380; neighbours 2 Te at 1.94–1.97 Å, 1 Li at 2.37 Å
O ×2 at 0.5560 0.9297 0.2440; neighbours 1 Te at 1.87 Å, 1 Li at 1.95 Å, 1 Ti at 1.99 Å
O ×2 at 0.5151 0.5868 0.1897; neighbours 2 Te at 1.92–2.00 Å, 1 Li at 2.38 Å
O ×2 at 0.0430 0.9337 0.7418; neighbours 1 Te at 1.87 Å, 1 Ti at 1.93 Å
O ×2 at 0.5544 0.2611 0.1945; neighbours 1 Te at 1.87 Å, 1 Ti at 2.01 Å, 2 Li at 2.23–2.43 Å
O ×2 at 0.0138 0.5811 0.6948; neighbours 2 Te at 1.91–1.95 Å
O ×2 at 0.0482 0.2592 0.6860; neighbours 1 Te at 1.86 Å, 1 Ti at 1.93 Å, 1 Li at 2.06 Å
O ×2 at 0.3052 0.7551 0.4443; neighbours 2 Te at 1.88–1.94 Å
O ×2 at 0.3095 0.0863 0.4812; neighbours 1 Te at 1.93 Å, 1 Ti at 1.97 Å, 2 Li at 1.97–2.17 Å
O ×2 at 0.2712 0.4334 0.4460; neighbours 2 Te at 1.95–1.98 Å, 1 Li at 1.99 Å
Volume 204.1 Å³ per formula unit, formation energy -1.660 eV/atom

MnH3C5NO6
Space group Cc (No. 9), 64 atoms in the conventional cell
Cell: a = 13.241 Å, b = 8.019 Å, c = 8.518 Å, β = 121.28 °
Mn ×4 at 0.2525 0.7500 0.5000; neighbours 6 O at 1.92–2.17 Å
H ×4 at 0.2870 0.0545 0.7128; neighbours 1 C at 1.09 Å
H ×4 at 0.5025 0.6392 0.7500; neighbours 1 C at 1.09 Å
H ×4 at 0.7176 0.0543 0.7868; neighbours 1 C at 1.09 Å
C ×4 at 0.2300 0.9745 0.7378; neighbours 1 H at 1.09 Å, 2 O at 1.24–1.28 Å
C ×4 at 0.5025 0.7754 0.7499; neighbours 1 H at 1.09 Å, 2 O at 1.26 Å
C ×4 at 0.7750 0.9745 0.7622; neighbours 1 H at 1.09 Å, 2 O at 1.24–1.28 Å
C ×4 at 0.4647 0.2543 0.5825; neighbours 1 N at 1.24 Å
C ×4 at 0.5408 0.7409 0.4172; neighbours 1 N at 1.24 Å
N ×4 at 0.5025 0.2549 0.7498; neighbours 2 C at 1.24 Å
O ×4 at 0.1976 0.8349 0.6528; neighbours 1 C at 1.28 Å, 1 Mn at 1.92 Å
O ×4 at 0.4066 0.8528 0.6560; neighbours 1 C at 1.26 Å, 1 Mn at 1.95 Å
O ×4 at 0.8069 0.0197 0.6555; neighbours 1 C at 1.24 Å, 1 Mn at 2.17 Å
O ×4 at 0.8074 0.1651 0.3472; neighbours 1 C at 1.28 Å, 1 Mn at 1.92 Å
O ×4 at 0.5984 0.1472 0.3438; neighbours 1 C at 1.26 Å, 1 Mn at 1.95 Å
O ×4 at 0.1983 0.9806 0.3449; neighbours 1 C at 1.24 Å, 1 Mn at 2.17 Å
Volume 193.2 Å³ per formula unit, formation energy -0.507 eV/atom